# Relaxed crystal structures (calculated, ±0.03 eV/atom)

LiV4O10
Space group P1 (No. 1), 15 atoms in the conventional cell
Cell: a = 5.319 Å, b = 6.185 Å, c = 6.599 Å, α = 104.96 °, β = 101.43 °, γ = 90.65 °
Li ×1; neighbours 4 O at 1.92–1.98 Å
V ×1; neighbours 4 O at 1.61–1.81 Å
V ×1; neighbours 4 O at 1.62–1.83 Å
V ×1; neighbours 5 O at 1.58–1.99 Å
V ×1; neighbours 5 O at 1.60–2.00 Å
O ×1; neighbours 2 V at 1.76–1.80 Å
O ×1; neighbours 2 V at 1.69–1.91 Å
O ×1; neighbours 3 V at 1.81–1.99 Å
O ×1; neighbours 3 V at 1.83–1.99 Å
O ×1; neighbours 1 V at 1.61 Å, 1 Li at 1.92 Å
O ×1; neighbours 1 V at 1.62 Å, 1 Li at 1.98 Å
O ×1; neighbours 1 V at 1.58 Å
O ×1; neighbours 1 V at 1.60 Å, 1 Li at 1.93 Å
O ×1; neighbours 2 V at 1.73–2.00 Å, 1 Li at 1.96 Å
O ×1; neighbours 2 V at 1.78–1.82 Å
Volume 205.1 Å³ per formula unit, formation energy -2.356 eV/atom

Cs4InSbCl12
Space group P4/mmm (No. 123), 18 atoms in the conventional cell
Cell: a = 7.259 Å, c = 10.204 Å
Cs ×4; neighbours 12 Cl at 3.47–3.78 Å
In ×1; neighbours 6 Cl at 2.51–2.53 Å
Sb ×1; neighbours 6 Cl at 2.37 Å
Cl ×2; neighbours 1 In at 2.53 Å, 4 Cs at 3.64 Å
Cl ×2; neighbours 1 Sb at 2.37 Å, 4 Cs at 3.65 Å
Cl ×4; neighbours 1 Sb at 2.37 Å, 4 Cs at 3.78 Å
Cl ×4; neighbours 1 In at 2.51 Å, 4 Cs at 3.47 Å
Volume 537.7 Å³ per formula unit, formation energy -1.725 eV/atom
Same arrangement of atoms: Cs4TlSbCl12, Rb4TlSbCl12, Cs4BiSbCl12

MgTi3Nb3O12
Space group P1 (No. 1), 19 atoms in the conventional cell
Cell: a = 5.690 Å, b = 5.762 Å, c = 7.423 Å, α = 68.43 °, β = 69.67 °, γ = 74.31 °
Mg ×1; neighbours 6 O at 1.90–2.08 Å
Ti ×1; neighbours 6 O at 1.88–2.31 Å, 1 Nb at 2.66 Å
Ti ×1; neighbours 6 O at 1.86–2.16 Å, 1 Nb at 2.86 Å
Ti ×1; neighbours 6 O at 1.93–2.12 Å
Nb ×1; neighbours 6 O at 1.90–2.14 Å, 1 Nb at 2.76 Å, 1 Ti at 2.86 Å
Nb ×1; neighbours 6 O at 1.87–2.34 Å, 1 Ti at 2.66 Å
Nb ×1; neighbours 6 O at 1.95–2.14 Å, 1 Nb at 2.76 Å
O ×1; neighbours 1 Mg at 1.94 Å, 1 Ti at 2.06 Å, 2 Nb at 2.07–2.11 Å
O ×1; neighbours 2 Nb at 1.87–2.14 Å, 1 Ti at 2.11 Å
O ×1; neighbours 1 Ti at 1.99 Å, 2 Nb at 2.04–2.14 Å, 1 Mg at 2.07 Å
O ×1; neighbours 3 Ti at 1.88–2.05 Å
O ×1; neighbours 1 Mg at 2.06 Å, 2 Nb at 2.08–2.17 Å, 1 Ti at 2.11 Å
O ×1; neighbours 1 Nb at 1.95 Å, 1 Mg at 2.08 Å, 2 Ti at 2.12–2.31 Å
O ×1; neighbours 2 Nb at 1.90–2.09 Å, 1 Ti at 2.04 Å
O ×1; neighbours 1 Mg at 1.99 Å, 2 Ti at 2.03–2.16 Å, 1 Nb at 2.03 Å
O ×1; neighbours 1 Mg at 1.90 Å, 2 Nb at 2.10–2.34 Å, 1 Ti at 2.13 Å
O ×1; neighbours 1 Ti at 1.88 Å, 2 Nb at 2.02 Å
O ×1; neighbours 2 Ti at 1.86–2.12 Å, 1 Nb at 2.07 Å
O ×1; neighbours 2 Ti at 1.87–2.11 Å, 1 Nb at 2.08 Å
Volume 209.4 Å³ per formula unit, formation energy -2.872 eV/atom

---

# Relaxed crystal structures (±0.05 eV per atom)

### Li2Mg
Space group C2/m (No. 12), 12 atoms in the conventional cell
Cell: a = 10.931 Å, b = 3.343 Å, c = 7.095 Å, β = 108.54 °
Li ×4 at 0.8412 0.0000 0.6637
Li ×2 at 0.0000 0.5000 0.5000
Li ×2 at 0.0000 0.5000 0.0000
Mg ×4 at 0.8340 0.0000 0.1767
Volume 61.5 Å³ per formula unit, formation energy -0.09 eV per formula unit

---

### C2H6GeO6S2
Space group P4_12_12 (No. 92), 68 atoms in the conventional cell
Cell: a = 7.251 Å, c = 13.961 Å
Ge ×4 at 0.3027 0.6973 0.7500
H ×8 at 0.3112 0.1063 0.8360
H ×8 at 0.0661 0.0802 0.8472
H ×8 at 0.1799 0.2661 0.9069
C ×8 at 0.1803 0.1775 0.8441
S ×8 at 0.1469 0.3155 0.7433
O ×8 at 0.3201 0.4307 0.7344
O ×8 at 0.1340 0.1900 0.6619
O ×8 at 0.9896 0.4336 0.7571
Volume 183.5 Å³ per formula unit, formation energy -14.33 eV per formula unit

---

### Lu2Au2In
Space group P4_2/mnm (No. 136), 20 atoms in the conventional cell
Cell: a = 7.701 Å, c = 7.245 Å
Lu ×4 at 0.8428 0.1572 0.5000
Lu ×4 at 0.6809 0.6809 0.5000
In ×4 at 0.5000 0.0000 0.2500
Au ×8 at 0.6293 0.3707 0.2737
Volume 107.4 Å³ per formula unit, formation energy -4.19 eV per formula unit
Same arrangement of atoms: U2Pt2In, Sc2Au2Sn, Dy2Au2Sn, Tm2Au2Sn

---

### K2CuAs
Space group Cmcm (No. 63), 16 atoms in the conventional cell
Cell: a = 9.912 Å, b = 7.550 Å, c = 5.834 Å
K ×8 at 0.1688 0.8549 0.2500
Cu ×4 at 0.5000 0.0000 0.5000
As ×4 at 0.5000 0.7573 0.2500
Volume 109.1 Å³ per formula unit, formation energy -1.75 eV per formula unit

---

### VCr2Mo
Space group C2/m (No. 12), 8 atoms in the conventional cell
Cell: a = 5.146 Å, b = 8.412 Å, c = 2.599 Å, β = 109.61 °
V ×2 at 0.5000 0.5000 0.0000
Cr ×4 at 0.2500 0.7500 0.5000
Mo ×2 at 0.5000 0.0000 0.0000
Volume 53.0 Å³ per formula unit, formation energy -0.05 eV per formula unit

---

### Lu5Ir3
Space group P6_3/mcm (No. 193), 16 atoms in the conventional cell
Cell: a = 8.128 Å, c = 5.988 Å
Lu ×4 at 0.6667 0.3333 0.0000
Lu ×6 at 0.7405 0.7405 0.7500
Ir ×6 at 0.3906 0.3906 0.7500
Volume 171.3 Å³ per formula unit, formation energy -6.25 eV per formula unit
Same arrangement of atoms: Sc5Pb3, Hf5Ir3

---

### Y3Sn
Space group I4/mmm (No. 139), 8 atoms in the conventional cell
Cell: a = 4.628 Å, c = 10.480 Å
Y ×4 at 0.0000 0.5000 0.2500
Y ×2 at 0.0000 0.0000 0.5000
Sn ×2 at 0.5000 0.5000 0.5000
Volume 112.2 Å³ per formula unit, formation energy -1.81 eV per formula unit
Same arrangement of atoms: Ho3As

---

### LiMn2Cr2O8
Space group P-1 (No. 2), 13 atoms in the conventional cell
Cell: a = 5.615 Å, b = 5.674 Å, c = 5.717 Å, α = 60.75 °, β = 61.86 °, γ = 61.10 °
Li ×1 at 0.5000 0.5000 0.5000
Mn ×1 at 0.0000 0.0000 0.0000
Mn ×1 at 0.5000 0.0000 0.0000
Cr ×1 at 0.0000 0.0000 0.5000
Cr ×1 at 0.0000 0.5000 0.0000
O ×2 at 0.2423 0.7890 0.2345
O ×2 at 0.7558 0.7584 0.7781
O ×2 at 0.7887 0.2429 0.2243
O ×2 at 0.7608 0.7645 0.2136
Volume 132.3 Å³ per formula unit, formation energy -25.61 eV per formula unit